Relaxed crystal structures (calculated, from a machine-learned potential, ±0.05 eV/atom)

### NaV2H8P2O14
Space group P1 (No. 1), 54 atoms in the conventional cell
Cell: a = 6.254 Å, b = 6.254 Å, c = 13.072 Å, α = 80.28 °, β = 87.54 °, γ = 89.91 °
Na ×1 at 0.4210 0.0060 0.7516
Na ×1 at 0.5815 0.9958 0.2559
V ×1 at 0.2339 0.7417 0.5498
V ×1 at 0.7549 0.2728 0.4545
V ×1 at 0.7638 0.7546 0.9535
V ×1 at 0.2503 0.2383 0.0506
P ×1 at 0.7418 0.7569 0.4991
P ×1 at 0.2468 0.2588 0.4958
P ×1 at 0.7573 0.2453 0.0001
P ×1 at 0.2568 0.7516 0.9957
H ×1 at 0.3506 0.5556 0.7432
H ×1 at 0.6622 0.4566 0.2470
H ×1 at 0.1548 0.6792 0.7867
H ×1 at 0.8553 0.3228 0.2133
H ×1 at 0.8003 0.7693 0.7158
H ×1 at 0.1876 0.2168 0.2836
H ×1 at 0.8744 0.9736 0.7546
H ×1 at 0.1297 0.0127 0.2385
H ×1 at 0.0888 0.2814 0.6958
H ×1 at 0.9013 0.7268 0.3069
H ×1 at 0.0216 0.2179 0.8141
H ×1 at 0.9179 0.7698 0.1855
H ×1 at 0.6335 0.3806 0.6915
H ×1 at 0.3997 0.5562 0.3159
H ×1 at 0.6280 0.3922 0.8106
H ×1 at 0.3659 0.6133 0.1967
O ×1 at 0.2381 0.7868 0.4278
O ×1 at 0.7454 0.2323 0.5786
O ×1 at 0.2098 0.4272 0.5693
O ×1 at 0.7830 0.5913 0.4278
O ×1 at 0.2644 0.0375 0.5697
O ×1 at 0.7227 0.9741 0.4287
O ×1 at 0.9279 0.7524 0.5753
O ×1 at 0.0655 0.2560 0.4222
O ×1 at 0.5371 0.7049 0.5695
O ×1 at 0.4476 0.3139 0.4269
O ×1 at 0.4579 0.7943 0.9263
O ×1 at 0.5531 0.2045 0.0727
O ×1 at 0.0750 0.7419 0.9230
O ×1 at 0.9440 0.2519 0.0741
O ×1 at 0.7596 0.6967 0.0773
O ×1 at 0.2598 0.2944 0.9287
O ×1 at 0.7417 0.4562 0.9228
O ×1 at 0.2685 0.5352 0.0749
O ×1 at 0.7936 0.0711 0.9340
O ×1 at 0.2250 0.9289 0.0643
O ×1 at 0.2463 0.6732 0.7252
O ×1 at 0.7552 0.3335 0.2709
O ×1 at 0.7718 0.8521 0.7711
O ×1 at 0.2299 0.1383 0.2279
O ×1 at 0.0706 0.1612 0.7532
O ×1 at 0.9299 0.8379 0.2461
O ×1 at 0.5420 0.3625 0.7539
O ×1 at 0.4546 0.6433 0.2518
Volume 251.7 Å³ per formula unit, formation energy -1.905 eV/atom

### KPd4Si4
Space group I4 (No. 79), 18 atoms in the conventional cell
Cell: a = 8.329 Å, c = 4.572 Å
K ×2 at 0.5000 0.5000 0.8429
Si ×8 at 0.3884 0.8881 0.5003
Pd ×8 at 0.6819 0.1739 0.0002
Volume 158.6 Å³ per formula unit, formation energy -0.500 eV/atom

### LiAgO2
Space group C2/m (No. 12), 8 atoms in the conventional cell
Cell: a = 5.754 Å, b = 2.923 Å, c = 5.746 Å, β = 118.26 °
Li ×2 at 0.0000 0.5000 0.5000
Ag ×2 at 0.5000 0.0000 0.0000
O ×4 at 0.0970 0.0000 0.2678
Volume 42.6 Å³ per formula unit, formation energy -0.824 eV/atom

### Sr2Ge2O5
Space group P4/mmm (No. 123), 9 atoms in the conventional cell
Cell: a = 3.933 Å, c = 6.954 Å
Sr ×1 at 0.0000 0.0000 0.0000
Sr ×1 at 0.0000 0.0000 0.5000
Ge ×2 at 0.5000 0.5000 0.2297
O ×4 at 0.5000 0.0000 0.2358
O ×1 at 0.5000 0.5000 0.5000
Volume 107.6 Å³ per formula unit, formation energy -2.330 eV/atom
Same arrangement of atoms: Er2Sc2O5, Be2Tb2O5, Ho2Hf2O5


Relaxed crystal structure (±0.03 eV per atom)

CaSn2S5
Space group Pbam (No. 55), 32 atoms in the conventional cell
Cell: a = 9.330 Å, b = 10.613 Å, c = 7.370 Å
Ca ×4 at 0.3799 0.1704 0.5000; neighbours 8 S at 2.86–3.14 Å
Sn ×4 at 0.5000 0.5000 0.7370; neighbours 6 S at 2.51–2.57 Å
Sn ×4 at 0.6075 0.1505 0.0000; neighbours 5 S at 2.43–2.51 Å
S ×8 at 0.3731 0.7090 0.7317; neighbours 2 Sn at 2.48–2.51 Å, 2 Ca at 2.94–3.14 Å
S ×4 at 0.5000 0.0000 0.7754; neighbours 2 Sn at 2.51 Å, 2 Ca at 2.94 Å
S ×4 at 0.3214 0.4354 0.5000; neighbours 2 Sn at 2.51 Å, 2 Ca at 2.86–3.12 Å
S ×4 at 0.8628 0.1043 0.0000; neighbours 3 Sn at 2.43–2.57 Å
Volume 182.4 Å³ per formula unit, formation energy -7.38 eV per formula unit